# Mixtures of solids and their lowest-energy products at 0 K (calculated, machine-learned potential)

3 VCl5 + 5 Tm = 3 V + 5 TmCl3   −33.34 ± 0.5 eV
BCl3 + 3 Cs = B + 3 CsCl   −9.19 ± 0.14 eV
Sc2Te3 + 2 La = 2 LaTe + Sc2Te   −2.71 ± 0.3 eV
PI3 + KI: no products of lower energy found